# Crystal structure (computed, machine-learned potential, ±3 kJ/mol per atom)

Tl2WCl6
Space group Fm-3m (No. 225), 36 atoms in the conventional cell
Cell: a = 9.752 Å
Tl ×8 at 0.2500 0.2500 0.2500; neighbours 12 Cl at 3.45 Å
W ×4 at 0.0000 0.0000 0.0000; neighbours 6 Cl at 2.37 Å
Cl ×24 at 0.5000 0.2568 0.0000; neighbours 1 W at 2.37 Å, 4 Tl at 3.45 Å
Volume 231.9 Å³ per formula unit, formation energy -927 kJ/mol
Same arrangement of atoms: Rb2PdBr6, K2RuCl6, K2MnCl6, K2PdCl6